Coordination of Er by O alone, 713 crystal sites (calculated)

neighbours: 6, 7, 8, 9, 10, other
share: 30%, 21%, 36%, 6%, 2%, 5%

---

Coordination of Er by S alone, 309 crystal sites

- 6: share 57%
- 7: share 21%
- 8: share 20%
- other: share 2%

---

Coordination of Eu by F alone, 31 crystal sites

- 4: share 3%
- 5: share 3%
- 6: share 26%
- 7: share 6%
- 8: share 35%
- 9: share 23%
- 10: share 3%